Crystal structures (computed, ±0.05 eV per atom)

### PbNb5Se8
Space group C2/m (No. 12), 28 atoms in the conventional cell
Cell: a = 18.504 Å, b = 3.422 Å, c = 9.262 Å, β = 103.18 °
Nb ×2; neighbours 6 Se at 2.63 Å
Nb ×4; neighbours 6 Se at 2.52–2.86 Å
Nb ×4; neighbours 6 Se at 2.53–2.74 Å
Pb ×2; neighbours 10 Se at 3.26–3.36 Å
Se ×4; neighbours 4 Nb at 2.52–2.73 Å, 1 Pb at 3.33 Å
Se ×4; neighbours 3 Nb at 2.53–2.64 Å, 2 Pb at 3.36 Å
Se ×4; neighbours 3 Nb at 2.53–2.57 Å, 2 Pb at 3.26 Å
Se ×4; neighbours 5 Nb at 2.71–2.86 Å
Volume 285.5 Å³ per formula unit, formation energy -12.76 eV per formula unit

---

### NbPd2
Space group Immm (No. 71), 6 atoms in the conventional cell
Cell: a = 2.820 Å, b = 3.887 Å, c = 8.347 Å
Nb ×2; neighbours 10 Pd at 2.77 Å, 4 Nb at 2.82–3.89 Å
Pd ×4; neighbours 5 Nb at 2.77 Å, 7 Pd at 2.78–2.82 Å
Volume 45.7 Å³ per formula unit, formation energy -1.42 eV per formula unit

---

### NbPd4
Space group R-3m (No. 166), 15 atoms in the conventional cell
Cell: a = 2.787 Å, c = 33.672 Å
Nb ×3; neighbours 6 Pd at 2.76 Å, 6 Nb at 2.79 Å
Pd ×6; neighbours 3 Nb at 2.76 Å, 9 Pd at 2.77–2.79 Å
Pd ×6; neighbours 12 Pd at 2.76–2.79 Å
Volume 75.5 Å³ per formula unit, formation energy -0.75 eV per formula unit

---

### Nb3Pd
Space group Cmmm (No. 65), 8 atoms in the conventional cell
Cell: a = 3.427 Å, b = 4.391 Å, c = 8.968 Å
Nb ×4; neighbours 4 Pd at 2.75–3.07 Å, 10 Nb at 2.78–3.43 Å
Nb ×2; neighbours 14 Nb at 2.78–3.43 Å
Pd ×2; neighbours 8 Nb at 2.75–3.07 Å, 6 Pd at 2.78–3.43 Å
Volume 67.5 Å³ per formula unit, formation energy -0.72 eV per formula unit


Nb6G7 (R-3m), G = Cr, Fe, Co, Ni and Zn (±5 kJ/mol per atom)

- Nb6Cr7: a 4.941 Å, c 27.464 Å, energy of formation -19 kJ/mol
- Nb6Fe7: a 4.883 Å, c 26.729 Å, energy of formation -145 kJ/mol
- Nb6Co7: a 4.864 Å, c 25.998 Å, energy of formation -244 kJ/mol
- Nb6Ni7: a 4.853 Å, c 26.272 Å, energy of formation -281 kJ/mol
- Nb6Zn7: a 5.054 Å, c 27.339 Å, energy of formation -189 kJ/mol


Crystal structures (±0.05 eV/atom)

Ti2NbNi9
Space group Amm2 (No. 38), 96 atoms in the conventional cell
Cell: a = 8.384 Å, b = 5.107 Å, c = 26.532 Å
Ti ×2 at 0.0000 0.0000 0.2219; neighbours 12 Ni at 2.53–2.56 Å, 6 Ti at 3.60–3.63 Å
Ti ×2 at 0.0000 0.5000 0.0570; neighbours 12 Ni at 2.53–2.56 Å, 6 Ti at 3.59–3.62 Å
Ti ×4 at 0.7509 0.0000 0.0009; neighbours 12 Ni at 2.55–2.60 Å, 4 Nb at 3.61 Å, 2 Ti at 3.62 Å
Ti ×4 at 0.7505 0.0000 0.3336; neighbours 12 Ni at 2.55–2.59 Å, 5 Nb at 3.62–3.64 Å, 1 Ti at 3.63 Å
Ti ×4 at 0.7511 0.5000 0.1671; neighbours 12 Ni at 2.55–2.59 Å, 3 Ti at 3.59 Å, 3 Nb at 3.61 Å
Nb ×2 at 0.5000 0.0000 0.4456; neighbours 12 Ni at 2.54–2.57 Å, 6 Ti at 3.62–3.64 Å
Nb ×2 at 0.5000 0.5000 0.2777; neighbours 12 Ni at 2.54–2.57 Å, 6 Ti at 3.61 Å
Nb ×2 at 0.5000 0.0000 0.1117; neighbours 12 Ni at 2.55–2.57 Å, 6 Ti at 3.61 Å
Nb ×2 at 0.0000 0.5000 0.3894; neighbours 12 Ni at 2.55 Å, 6 Ti at 3.62 Å
Ni ×4 at 0.5000 0.2564 0.3624; neighbours 8 Ni at 2.49–2.62 Å, 2 Nb at 2.57 Å, 2 Ti at 2.59 Å
Ni ×4 at 0.5000 0.7570 0.1956; neighbours 8 Ni at 2.48–2.63 Å, 2 Nb at 2.54 Å, 2 Ti at 2.59 Å
Ni ×4 at 0.5000 0.2566 0.0292; neighbours 8 Ni at 2.48–2.62 Å, 2 Nb at 2.54 Å, 2 Ti at 2.59 Å
Ni ×2 at 0.5000 0.5000 0.4436; neighbours 8 Ni at 2.49–2.62 Å, 2 Nb at 2.55 Å, 2 Ti at 2.60 Å
Ni ×2 at 0.5000 0.0000 0.2768; neighbours 8 Ni at 2.49–2.62 Å, 2 Nb at 2.55 Å, 2 Ti at 2.59 Å
Ni ×2 at 0.5000 0.5000 0.1101; neighbours 8 Ni at 2.48–2.62 Å, 2 Nb at 2.55 Å, 2 Ti at 2.59 Å
Ni ×4 at 0.0000 0.2428 0.4725; neighbours 8 Ni at 2.48–2.63 Å, 3 Ti at 2.56–2.58 Å, 1 Nb at 2.57 Å
Ni ×4 at 0.0000 0.7442 0.3050; neighbours 8 Ni at 2.48–2.63 Å, 3 Ti at 2.56–2.58 Å, 1 Nb at 2.56 Å
Ni ×4 at 0.0000 0.2434 0.1387; neighbours 8 Ni at 2.49–2.62 Å, 4 Ti at 2.53–2.58 Å
Ni ×2 at 0.0000 0.0000 0.3910; neighbours 8 Ni at 2.49–2.63 Å, 2 Nb at 2.55 Å, 2 Ti at 2.59 Å
Ni ×2 at 0.0000 0.5000 0.2241; neighbours 8 Ni at 2.48–2.62 Å, 4 Ti at 2.55–2.58 Å
Ni ×2 at 0.0000 0.0000 0.0576; neighbours 8 Ni at 2.49–2.61 Å, 4 Ti at 2.55–2.57 Å
Ni ×4 at 0.7501 0.5000 0.3338; neighbours 2 Ti at 2.55 Å, 8 Ni at 2.55 Å, 2 Nb at 2.56 Å
Ni ×4 at 0.7513 0.0000 0.1673; neighbours 3 Ti at 2.54 Å, 8 Ni at 2.54 Å, 1 Nb at 2.57 Å
Ni ×4 at 0.7515 0.5000 0.0008; neighbours 8 Ni at 2.54–2.56 Å, 3 Ti at 2.55 Å, 1 Nb at 2.57 Å
Ni ×8 at 0.7501 0.7501 0.4173; neighbours 8 Ni at 2.55 Å, 2 Ti at 2.56 Å, 2 Nb at 2.56 Å
Ni ×8 at 0.7515 0.2491 0.2504; neighbours 8 Ni at 2.54–2.56 Å, 3 Ti at 2.55 Å, 1 Nb at 2.57 Å
Ni ×8 at 0.7514 0.7494 0.0838; neighbours 8 Ni at 2.54–2.56 Å, 3 Ti at 2.54 Å, 1 Nb at 2.57 Å
Volume 142.0 Å³ per formula unit, formation energy -0.384 eV/atom

---

Nb2O5
Space group P2_12_12_1 (No. 19), 28 atoms in the conventional cell
Cell: a = 4.993 Å, b = 7.363 Å, c = 10.807 Å
Nb ×4 at 0.9150 0.0566 0.7585; neighbours 5 O at 1.77–2.10 Å
Nb ×4 at 0.6765 0.4140 0.5421; neighbours 6 O at 1.85–2.20 Å
O ×4 at 0.8906 0.3096 0.7052; neighbours 3 Nb at 1.95–2.20 Å
O ×4 at 0.5914 0.9978 0.8127; neighbours 2 Nb at 1.77–2.15 Å
O ×4 at 0.8779 0.6189 0.6022; neighbours 2 Nb at 1.88–1.93 Å
O ×4 at 0.4433 0.1935 0.5521; neighbours 2 Nb at 1.85–2.00 Å
O ×4 at 0.9788 0.9865 0.5857; neighbours 2 Nb at 1.85–1.96 Å
Volume 99.3 Å³ per formula unit, formation energy -2.747 eV/atom


NbX3 (Pm-3m), X = Fe, Ru and Os (±1.2 kcal/mol per atom)

| compound | a (Å) | shortest distance from X (Å) | formation energy (kcal/mol) |
| --- | --- | --- | --- |
| NbFe3 | 3.716 | 2.63 | 5 |
| NbRu3 | 3.863 | 2.73 | -12 |
| NbOs3 | 3.896 | 2.76 | -7 |


Crystal structures (±0.07 eV per atom)

Nb3Sb2Te5
Space group I-43m (No. 217), 40 atoms in the conventional cell
Cell: a = 9.791 Å
Nb ×12 at 0.5000 0.8435 0.5000; neighbours 6 Te at 2.87 Å, 2 Sb at 2.88 Å, 1 Nb at 3.06 Å
Sb ×8 at 0.6661 0.3339 0.3339; neighbours 4 Te at 2.88–3.23 Å, 3 Nb at 2.88 Å
Te ×8 at 0.6643 0.6643 0.3357; neighbours 3 Nb at 2.87 Å, 4 Sb at 2.88–3.23 Å
Te ×12 at 0.5000 0.0000 0.2500; neighbours 4 Nb at 2.89 Å
Volume 234.7 Å³ per formula unit, formation energy −5.30 eV per formula unit

---

U3NbSb5
Space group P6_3/mcm (No. 193), 18 atoms in the conventional cell
Cell: a = 9.147 Å, c = 6.066 Å
U ×6 at 0.6176 0.6176 0.7500; neighbours 9 Sb at 3.11–3.23 Å, 6 U at 3.72–4.63 Å, 2 Nb at 3.81 Å
Nb ×2 at 0.0000 0.0000 0.5000; neighbours 6 Sb at 2.87 Å, 2 Nb at 3.03 Å, 6 U at 3.81 Å
Sb ×4 at 0.3333 0.6667 0.5000; neighbours 2 Sb at 3.03 Å, 6 U at 3.23 Å
Sb ×6 at 0.0000 0.2661 0.2500; neighbours 2 Nb at 2.87 Å, 5 U at 3.11–3.21 Å
Volume 219.8 Å³ per formula unit, formation energy −5.72 eV per formula unit

---

ScNb
Space group P-6m2 (No. 187), 2 atoms in the conventional cell
Cell: a = 3.076 Å, c = 5.005 Å
Sc ×1 at 0.0000 0.0000 0.0000; neighbours 6 Nb at 3.07 Å, 6 Sc at 3.08 Å
Nb ×1 at 0.3333 0.6667 0.5000; neighbours 6 Sc at 3.07 Å, 6 Nb at 3.08 Å
Volume 41.0 Å³ per formula unit, formation energy 0.41 eV per formula unit


NbX2 (P6_3/mmc), X = Cr, Mn, Fe, Co and Ni (±5 kJ/mol per atom)

compound,a (Å),c (Å),volume per formula unit (Å³),shortest distance from X (Å),formation energy (kJ/mol)
NbCr2,4.929,8.054,42.4,2.42,-10
NbMn2,4.851,7.934,40.4,2.36,-44
NbFe2,4.834,7.877,39.9,2.39,-33
NbCo2,4.766,7.748,38.1,2.35,-52
NbNi2,4.777,7.782,38.4,2.36,-59


Na6AlNb3Si6O24 polymorphs (±6 kcal/mol)

A) P1, 492.1 Å³ per formula unit, relative energy 1.2 kcal/mol; a = 8.837 Å, b = 8.846 Å, c = 8.854 Å, α = 119.5 °, β = 90.5 °, γ = 119.8 °
   Na: 6 to 8 O at 2.28–2.92 Å
   Nb: 6 O at 1.87–2.07 Å
   Al: 6 O at 1.84–2.03 Å
   Si: 4 O at 1.58–1.65 Å
   O: 1 Si at 1.58–1.65 Å, 0 to 1 Nb at 1.87–2.07 Å, 0 to 3 Na at 2.28–2.92 Å, 0 to 1 Al at 1.84–2.03 Å

B) P1, 492.7 Å³ per formula unit, relative energy 0.0 kcal/mol; a = 8.858 Å, b = 8.860 Å, c = 21.742 Å, α = 89.9 °, β = 89.9 °, γ = 60.0 °
   Na: 6 to 8 O at 2.32–3.05 Å
   Nb: 6 O at 1.87–2.07 Å
   Al: 6 O at 1.85–2.01 Å
   Si: 4 O at 1.57–1.66 Å
   O: 1 Si at 1.57–1.66 Å, 0 to 1 Al at 1.85–2.01 Å, 0 to 3 Na at 2.32–3.05 Å, 0 to 1 Nb at 1.87–2.07 Å


Z6Nb4Al43 (P6_3/mcm), Z = Sm, Tb, Dy, Ho, Er and Tm (±5 kJ/mol per atom)

| compound | a (Å) | c (Å) | Z–Al distance (Å) | energy of formation (kJ/mol) |
| --- | --- | --- | --- | --- |
| Sm6Nb4Al43 | 11.088 | 17.874 | 3.06 | -1880 |
| Tb6Nb4Al43 | 11.051 | 17.777 | 3.04 | -1859 |
| Dy6Nb4Al43 | 11.043 | 17.746 | 3.04 | -1852 |
| Ho6Nb4Al43 | 11.033 | 17.720 | 3.03 | -1842 |
| Er6Nb4Al43 | 11.023 | 17.695 | 3.03 | -1816 |
| Tm6Nb4Al43 | 11.018 | 17.671 | 3.03 | -1785 |